# Relaxed crystal structure (computed, ±3 kJ/mol per atom)

### LiAgTe
Space group F-43m (No. 216), 12 atoms in the conventional cell
Cell: a = 6.279 Å
Li ×4 at 0.2500 0.7500 0.2500; neighbours 4 Ag at 2.72 Å, 4 Te at 2.72 Å
Ag ×4 at 0.0000 0.5000 0.5000; neighbours 4 Li at 2.72 Å, 6 Te at 3.14 Å
Te ×4 at 0.0000 0.0000 0.5000; neighbours 4 Li at 2.72 Å, 6 Ag at 3.14 Å
Volume 61.9 Å³ per formula unit, formation energy −142 kJ/mol
Same arrangement of atoms: MnPtSn, HfCoSb, MgYCu, MnAuSn

* * *

# Crystal structures of Ag8GeTe6 (±2 kcal/mol)

a) P1, 375.9 Å³ per formula unit, energy above the lowest 0.5 kcal/mol
   Ag: 3 to 4 Te at 2.72–3.47 Å, 3 to 6 Ag at 2.89–3.57 Å
   Ge: 4 Te at 2.53–2.58 Å
   Te: 3 to 7 Ag at 2.72–3.47 Å, 0 to 1 Ge at 2.53–2.58 Å

b) P1, 383.7 Å³ per formula unit, energy above the lowest 1.5 kcal/mol
   Ag: 3 to 4 Te at 2.73–3.52 Å, 2 to 6 Ag at 2.86–3.17 Å
   Ge: 4 Te at 2.54–2.55 Å
   Te: 3 to 7 Ag at 2.73–3.52 Å, 0 to 1 Ge at 2.54–2.55 Å

c) P1, 378.3 Å³ per formula unit, energy above the lowest 0.0 kcal/mol
   Ag: 2 to 5 Ag at 2.81–3.60 Å, 3 to 4 Te at 2.72–3.23 Å
   Ge: 4 Te at 2.51–2.57 Å
   Te: 3 to 8 Ag at 2.72–3.23 Å, 0 to 1 Ge at 2.51–2.57 Å

* * *

# Relaxed crystal structures (±0.05 eV per atom)

### Ag3P2TeO14
Space group P1 (No. 1), 40 atoms in the conventional cell
Cell: a = 7.767 Å, b = 8.199 Å, c = 9.216 Å, α = 97.82 °, β = 90.78 °, γ = 111.67 °
Ag ×1 at 0.0886 0.5638 0.2930; neighbours 7 O at 2.05–2.67 Å
Ag ×1 at 0.4818 0.5400 0.2598; neighbours 5 O at 1.93–2.64 Å
Ag ×1 at 0.9430 0.4427 0.7325; neighbours 5 O at 2.05–2.70 Å
Ag ×1 at 0.5576 0.4711 0.7582; neighbours 5 O at 1.94–2.65 Å
Ag ×1 at 0.4089 0.0254 0.1651; neighbours 5 O at 2.06–2.58 Å
Ag ×1 at 0.5920 0.9990 0.8193; neighbours 4 O at 2.15–2.63 Å
Te ×1 at 0.9093 0.0846 0.3399; neighbours 7 O at 1.88–2.18 Å
Te ×1 at 0.0202 0.0190 0.7111; neighbours 6 O at 1.80–2.00 Å
P ×1 at 0.7039 0.3671 0.0525; neighbours 4 O at 1.50–1.58 Å
P ×1 at 0.3118 0.6233 0.5742; neighbours 4 O at 1.47–1.60 Å
P ×1 at 0.3299 0.6423 0.9683; neighbours 4 O at 1.50–1.57 Å
P ×1 at 0.6458 0.3223 0.4324; neighbours 4 O at 1.50–1.57 Å
O ×1 at 0.6740 0.3424 0.6037; neighbours 1 P at 1.57 Å, 2 Ag at 2.07–2.20 Å
O ×1 at 0.3126 0.5911 0.1274; neighbours 1 P at 1.57 Å, 2 Ag at 1.97–2.30 Å
O ×1 at 0.3512 0.6547 0.4084; neighbours 1 P at 1.60 Å, 2 Ag at 2.04–2.11 Å
O ×1 at 0.7209 0.4006 0.8870; neighbours 1 P at 1.58 Å, 2 Ag at 2.01–2.21 Å
O ×1 at 0.1538 0.8869 0.2456; neighbours 1 O at 1.30 Å, 2 Ag at 2.09–2.61 Å
O ×1 at 0.0074 0.1579 0.1605; neighbours 1 Te at 1.91 Å
O ×1 at 0.9255 0.1043 0.5456; neighbours 2 Te at 1.88–2.00 Å
O ×1 at 0.2418 0.0504 0.8258; neighbours 1 Te at 1.92 Å
O ×1 at 0.7758 0.8339 0.2574; neighbours 1 Te at 1.96 Å, 1 Ag at 2.64 Å
O ×1 at 0.9836 0.8036 0.5851; neighbours 1 Te at 1.90 Å
O ×1 at 0.8717 0.7721 0.7311; neighbours 1 Te at 1.96 Å
O ×1 at 0.6489 0.9433 0.3033; neighbours 1 Te at 1.92 Å, 1 Ag at 2.58 Å
O ×1 at 0.2739 0.1633 0.6921; neighbours 1 Te at 1.91 Å, 1 Ag at 2.65 Å
O ×1 at 0.1365 0.2803 0.3018; neighbours 1 Te at 1.97 Å, 1 Ag at 2.50 Å
O ×1 at 0.9087 0.1363 0.8298; neighbours 1 Te at 1.80 Å, 2 Ag at 2.29–2.70 Å
O ×1 at 0.1154 0.9662 0.3658; neighbours 1 O at 1.30 Å, 1 Te at 2.18 Å
O ×1 at 0.5189 0.3886 0.0943; neighbours 1 P at 1.56 Å, 1 Ag at 1.93 Å
O ×1 at 0.6610 0.1708 0.0589; neighbours 1 P at 1.53 Å, 2 Ag at 2.20–2.39 Å
O ×1 at 0.3971 0.4858 0.6010; neighbours 1 P at 1.55 Å, 1 Ag at 1.94 Å
O ×1 at 0.1752 0.5037 0.8694; neighbours 1 P at 1.50 Å, 1 Ag at 2.05 Å
O ×1 at 0.8736 0.5029 0.1372; neighbours 1 P at 1.50 Å, 1 Ag at 2.05 Å
O ×1 at 0.3818 0.7947 0.6711; neighbours 1 P at 1.47 Å, 1 Ag at 2.15 Å
O ×1 at 0.3307 0.8303 0.9838; neighbours 1 P at 1.53 Å, 2 Ag at 2.06–2.63 Å
O ×1 at 0.8178 0.2851 0.3730; neighbours 1 P at 1.57 Å, 1 Te at 2.01 Å, 1 Ag at 2.67 Å
O ×1 at 0.0991 0.5236 0.5555; neighbours 1 P at 1.54 Å, 2 Ag at 2.08–2.49 Å
O ×1 at 0.4657 0.1759 0.3723; neighbours 1 P at 1.50 Å, 1 Ag at 2.07 Å
O ×1 at 0.5209 0.6464 0.9128; neighbours 1 P at 1.57 Å, 1 Ag at 1.98 Å
O ×1 at 0.6639 0.5042 0.3939; neighbours 1 P at 1.54 Å, 1 Ag at 1.99 Å
Volume 269.5 Å³ per formula unit, formation energy -15.88 eV per formula unit

### Li2FeCO5
Space group Pbam (No. 55), 36 atoms in the conventional cell
Cell: a = 9.106 Å, b = 12.086 Å, c = 2.819 Å
Li ×2 at 0.5000 0.5000 0.0000; neighbours 6 O at 2.05–2.06 Å
Li ×2 at 0.5000 0.0000 0.5000; neighbours 6 O at 2.06 Å
Li ×4 at 0.5076 0.7804 0.0000; neighbours 6 O at 1.95–2.13 Å
Fe ×4 at 0.7446 0.6137 0.5000; neighbours 6 O at 1.85–2.12 Å
C ×4 at 0.7287 0.3617 0.5000; neighbours 3 O at 1.26–1.30 Å
O ×4 at 0.6198 0.6433 0.0000; neighbours 2 Fe at 1.85 Å, 2 Li at 1.95–2.05 Å
O ×4 at 0.6280 0.0801 0.0000; neighbours 2 Fe at 1.87 Å, 3 Li at 2.07–2.09 Å
O ×4 at 0.6327 0.8622 0.5000; neighbours 1 C at 1.26 Å, 3 Li at 2.06 Å
O ×4 at 0.6550 0.2701 0.5000; neighbours 1 C at 1.29 Å, 1 Fe at 2.10 Å, 2 Li at 2.13 Å
O ×4 at 0.6530 0.4524 0.5000; neighbours 1 C at 1.30 Å, 2 Li at 2.06 Å, 1 Fe at 2.12 Å
Volume 77.6 Å³ per formula unit, formation energy -16.25 eV per formula unit

### Ba4Mg5Sn7
Space group P2/m (No. 10), 16 atoms in the conventional cell
Cell: a = 3.550 Å, b = 4.255 Å, c = 30.507 Å, β = 90.05 °
Ba ×2 at 0.5043 0.5000 0.8685; neighbours 4 Ba at 3.55–4.25 Å, 5 Sn at 3.57–4.01 Å, 5 Mg at 3.72–3.74 Å
Ba ×2 at 0.4976 0.5000 0.3769; neighbours 4 Ba at 3.55–4.25 Å, 8 Sn at 3.59 Å, 2 Mg at 3.75 Å
Mg ×2 at 0.5046 0.5000 0.7459; neighbours 8 Sn at 3.13 Å, 2 Ba at 3.74 Å
Mg ×1 at 0.5000 0.5000 0.5000; neighbours 8 Sn at 3.13 Å, 2 Ba at 3.75 Å
Mg ×2 at 0.9965 0.0000 0.0500; neighbours 1 Mg at 3.05 Å, 4 Sn at 3.15–3.17 Å, 4 Ba at 3.72 Å
Sn ×2 at 0.0011 0.0000 0.5479; neighbours 1 Sn at 2.92 Å, 4 Mg at 3.13 Å, 4 Ba at 3.59 Å
Sn ×2 at 0.9955 0.0000 0.2055; neighbours 1 Sn at 2.94 Å, 4 Mg at 3.14 Å, 4 Ba at 3.57 Å
Sn ×2 at 0.0037 0.0000 0.6982; neighbours 1 Sn at 2.94 Å, 4 Mg at 3.13 Å, 4 Ba at 3.59 Å
Sn ×1 at 0.5000 0.5000 0.0000; neighbours 8 Mg at 3.15–3.17 Å, 2 Ba at 4.01 Å
Volume 460.7 Å³ per formula unit, formation energy -6.20 eV per formula unit

### Mg2Ce
Space group Fmmm (No. 69), 12 atoms in the conventional cell
Cell: a = 3.351 Å, b = 5.327 Å, c = 17.004 Å
Ce ×4 at 0.0000 0.5000 0.5000; neighbours 6 Ce at 3.15–3.35 Å, 8 Mg at 3.38–3.96 Å
Mg ×8 at 0.0000 0.0000 0.3275; neighbours 8 Mg at 3.12–3.35 Å, 4 Ce at 3.38–3.96 Å
Volume 75.9 Å³ per formula unit, formation energy -0.08 eV per formula unit

### Na7Hf3TaSi6O24
Space group P1 (No. 1), 123 atoms in the conventional cell
Cell: a = 9.055 Å, b = 9.058 Å, c = 22.089 Å, α = 89.81 °, β = 89.75 °, γ = 60.08 °
Na: neighbours 6 to 8 O at 2.33–3.03 Å
Hf: neighbours 6 O at 1.98–2.18 Å
Ta: neighbours 6 O at 1.91–2.04 Å
Si: neighbours 4 O at 1.59–1.67 Å
O: neighbours 1 Si at 1.59–1.67 Å, 0 to 1 Hf at 1.98–2.18 Å, 0 to 3 Na at 2.33–3.03 Å, 0 to 1 Ta at 1.91–2.04 Å
Volume 523.4 Å³ per formula unit, formation energy -126.81 eV per formula unit

### KNiH9C2O10
Space group P1 (No. 1), 23 atoms in the conventional cell
Cell: a = 6.085 Å, b = 6.262 Å, c = 7.833 Å, α = 112.23 °, β = 107.61 °, γ = 92.93 °
K ×1 at 0.9387 0.0206 0.9504; neighbours 8 O at 2.68–3.21 Å
Ni ×1 at 0.9103 0.5441 0.4773; neighbours 3 O at 1.93–1.99 Å
H ×1 at 0.5406 0.6959 0.2077; neighbours 1 O at 0.97 Å
H ×1 at 0.4803 0.2970 0.8407; neighbours 1 O at 0.98 Å
H ×1 at 0.8445 0.8678 0.2951; neighbours 1 O at 0.97 Å
H ×1 at 0.1626 0.1462 0.6651; neighbours 1 O at 0.96 Å
H ×1 at 0.1545 0.5151 0.2758; neighbours 1 O at 0.96 Å
H ×1 at 0.8084 0.4943 0.7480; neighbours 1 O at 0.96 Å
H ×1 at 0.8801 0.6512 0.1459; neighbours 1 O at 0.98 Å
H ×1 at 0.0958 0.3760 0.7853; neighbours 1 O at 1.01 Å
H ×1 at 0.5918 0.0197 0.5606; neighbours 1 O at 0.99 Å
C ×1 at 0.2737 0.7397 0.6567; neighbours 1 O at 1.12 Å
C ×1 at 0.6081 0.2787 0.3069; neighbours 1 O at 1.12 Å
O ×1 at 0.8225 0.7976 0.1560; neighbours 2 H at 0.97 Å, 1 K at 2.71 Å
O ×1 at 0.1808 0.2451 0.7991; neighbours 2 H at 0.96–1.01 Å, 1 K at 2.77 Å
O ×1 at 0.9969 0.4397 0.2457; neighbours 1 H at 0.96 Å, 1 Ni at 1.93 Å, 1 K at 2.68 Å
O ×1 at 0.9487 0.5586 0.7374; neighbours 1 H at 0.96 Å, 1 Ni at 1.94 Å, 1 K at 2.75 Å
O ×1 at 0.5024 0.6847 0.3164; neighbours 1 H at 0.97 Å, 1 O at 1.48 Å
O ×1 at 0.6201 0.2731 0.8025; neighbours 1 H at 0.98 Å, 1 O at 1.46 Å, 1 K at 2.82 Å
O ×1 at 0.4558 0.7719 0.7647; neighbours 1 C at 1.12 Å, 1 K at 2.90 Å
O ×1 at 0.4545 0.1372 0.1933; neighbours 1 C at 1.12 Å, 1 K at 3.02 Å
O ×1 at 0.7296 0.7997 0.4789; neighbours 1 O at 1.48 Å, 1 Ni at 1.99 Å, 1 K at 3.21 Å
O ×1 at 0.4995 0.1461 0.5905; neighbours 1 H at 0.99 Å, 1 O at 1.46 Å
Volume 258.6 Å³ per formula unit, formation energy -19.99 eV per formula unit